Relaxed crystal structures (computed, ±0.03 eV/atom)

### RbCu2O10
Space group P-1 (No. 2), 13 atoms in the conventional cell
Cell: a = 5.937 Å, b = 5.982 Å, c = 6.281 Å, α = 79.10 °, β = 79.47 °, γ = 66.24 °
Rb ×1; neighbours 14 O at 2.81–3.61 Å
Cu ×1; neighbours 4 O at 1.79–1.91 Å
Cu ×1; neighbours 4 O at 1.79–1.90 Å
O ×2; neighbours 1 O at 1.36 Å, 1 Cu at 1.91 Å, 2 Rb at 3.13–3.46 Å
O ×2; neighbours 1 O at 1.36 Å, 1 Cu at 1.90 Å, 2 Rb at 3.12–3.50 Å
O ×2; neighbours 2 O at 1.36 Å, 2 Rb at 3.61 Å
O ×2; neighbours 1 O at 1.21 Å
O ×2; neighbours 2 Cu at 1.79 Å, 1 Rb at 2.81 Å
Volume 199.1 Å³ per formula unit, formation energy -0.237 eV/atom

---

### MgTiVO4
Space group C2 (No. 5), 14 atoms in the conventional cell
Cell: a = 5.786 Å, b = 5.789 Å, c = 5.092 Å, β = 123.57 °
Mg ×2; neighbours 6 O at 2.05–2.11 Å
Ti ×2; neighbours 6 O at 1.89–2.21 Å, 2 V at 2.84 Å
V ×2; neighbours 6 O at 2.05–2.13 Å, 2 Ti at 2.84 Å
O ×4; neighbours 1 Ti at 1.97 Å, 2 Mg at 2.05–2.06 Å, 2 V at 2.05 Å
O ×4; neighbours 2 Ti at 1.89–2.21 Å, 1 Mg at 2.11 Å, 1 V at 2.13 Å
Volume 71.1 Å³ per formula unit, formation energy -2.838 eV/atom